## Relaxed crystal structure (calculated, ±0.05 eV per atom)

TmFe4Al8
Space group I4/mmm (No. 139), 26 atoms in the conventional cell
Cell: a = 8.670 Å, c = 5.009 Å
Tm ×2 at 0.5000 0.5000 0.5000; neighbours 12 Al at 2.95–3.15 Å, 8 Fe at 3.31 Å
Al ×8 at 0.5000 0.8399 0.5000; neighbours 4 Fe at 2.62 Å, 5 Al at 2.71–2.79 Å, 1 Tm at 2.95 Å
Al ×8 at 0.5000 0.2794 0.0000; neighbours 4 Fe at 2.52 Å, 6 Al at 2.70–2.79 Å, 2 Tm at 3.15 Å
Fe ×8 at 0.2500 0.2500 0.7500; neighbours 2 Fe at 2.50 Å, 8 Al at 2.52–2.62 Å, 2 Tm at 3.31 Å
Volume 188.3 Å³ per formula unit, formation energy -5.07 eV per formula unit

## Relaxed crystal structure (±0.7 kcal/mol per atom)

Ca3La7Cr5Ti5O30
Space group P1 (No. 1), 100 atoms in the conventional cell
Cell: a = 5.473 Å, b = 5.479 Å, c = 38.801 Å, α = 90.00 °, β = 90.09 °, γ = 90.14 °
Ca: neighbours 9 to 10 O at 2.35–3.13 Å
La: neighbours 12 O at 2.38–3.29 Å
Ti: neighbours 6 O at 1.89–2.05 Å
Cr: neighbours 6 O at 1.95–2.03 Å
O: neighbours 0 to 2 Ti at 1.89–2.05 Å, 2 to 4 La at 2.38–3.29 Å, 0 to 2 Ca at 2.35–3.13 Å, 0 to 2 Cr at 1.95–2.03 Å
Volume 581.8 Å³ per formula unit, formation energy -3837 kcal/mol